# Relaxed crystal structures (calculated, from a machine-learned potential, ±5 kJ/mol per atom)

ZnNi4O10
Space group C2/m (No. 12), 30 atoms in the conventional cell
Cell: a = 9.717 Å, b = 2.817 Å, c = 10.835 Å, β = 98.20 °
Zn ×2 at 0.0000 0.0000 0.0000
Ni ×4 at 0.6141 0.0000 0.7943
Ni ×4 at 0.7058 0.5000 0.5985
O ×4 at 0.0853 0.5000 0.6200
O ×4 at 0.6737 0.5000 0.4245
O ×4 at 0.7635 0.0000 0.2271
O ×4 at 0.8596 0.5000 0.0338
O ×4 at 0.9923 0.0000 0.8092
Volume 146.8 Å³ per formula unit, formation energy −981 kJ/mol

TiCoGe
Space group P-62m (No. 189), 9 atoms in the conventional cell
Cell: a = 6.154 Å, c = 3.758 Å
Ti ×3 at 0.5682 0.0000 0.0000
Co ×3 at 0.2422 0.0000 0.5000
Ge ×2 at 0.3333 0.6667 0.5000
Ge ×1 at 0.0000 0.0000 0.0000
Volume 41.1 Å³ per formula unit, formation energy −186 kJ/mol
Same arrangement of atoms: PrCuAl, ThPtAl, NdCuAl, NdNiAl